## Crystal structures (computed, ±3 kJ/mol per atom)

Zr7N2O11
Space group P1 (No. 1), 40 atoms in the conventional cell
Cell: a = 8.034 Å, b = 8.037 Å, c = 8.068 Å, α = 72.88 °, β = 72.44 °, γ = 72.61 °
Zr ×1 at 0.0024 0.0043 0.9961; neighbours 3 O at 2.03–2.16 Å, 3 N at 2.17–2.22 Å
Zr ×1 at 0.8395 0.4143 0.7395; neighbours 7 O at 2.06–2.62 Å, 1 N at 2.26 Å
Zr ×1 at 0.7289 0.8490 0.4375; neighbours 8 O at 2.07–2.50 Å
Zr ×1 at 0.9194 0.2198 0.3862; neighbours 6 O at 2.07–2.37 Å, 1 N at 2.12 Å
Zr ×1 at 0.7929 0.5988 0.0958; neighbours 6 O at 2.07–2.30 Å, 1 N at 2.14 Å
Zr ×1 at 0.4135 0.7423 0.8412; neighbours 6 O at 2.13–2.57 Å, 2 N at 2.18–2.22 Å
Zr ×1 at 0.6111 0.0910 0.7884; neighbours 1 N at 2.08 Å, 6 O at 2.11–2.27 Å
Zr ×1 at 0.4845 0.4843 0.4906; neighbours 8 O at 2.10–2.73 Å
Zr ×1 at 0.3960 0.9048 0.2041; neighbours 1 N at 2.09 Å, 6 O at 2.15–2.24 Å
Zr ×1 at 0.5547 0.2905 0.1255; neighbours 6 O at 2.08–2.27 Å, 1 N at 2.13 Å
Zr ×1 at 0.2040 0.3940 0.9192; neighbours 6 O at 2.00–2.26 Å, 1 N at 2.20 Å
Zr ×1 at 0.0897 0.7897 0.6146; neighbours 6 O at 2.10–2.33 Å, 1 N at 2.11 Å
Zr ×1 at 0.2916 0.1302 0.5442; neighbours 6 O at 2.06–2.23 Å, 1 N at 2.19 Å
Zr ×1 at 0.1460 0.6033 0.2503; neighbours 5 O at 2.08–2.24 Å, 2 N at 2.16–2.24 Å
N ×1 at 0.7489 0.1691 0.9225; neighbours 4 Zr at 2.08–2.26 Å
N ×1 at 0.1731 0.9252 0.7516; neighbours 4 Zr at 2.11–2.22 Å
N ×1 at 0.2424 0.8345 0.0790; neighbours 4 Zr at 2.09–2.18 Å
N ×1 at 0.0253 0.4217 0.1809; neighbours 4 Zr at 2.12–2.24 Å
O ×1 at 0.9746 0.6027 0.8329; neighbours 4 Zr at 2.12–2.49 Å
O ×1 at 0.8398 0.9690 0.6069; neighbours 4 Zr at 2.10–2.37 Å
O ×1 at 0.9632 0.6645 0.4815; neighbours 4 Zr at 2.07–2.62 Å
O ×1 at 0.9103 0.7743 0.1457; neighbours 4 Zr at 2.09–2.50 Å
O ×1 at 0.5970 0.8433 0.9701; neighbours 4 Zr at 2.11–2.46 Å
O ×1 at 0.6669 0.5035 0.9651; neighbours 4 Zr at 2.07–2.57 Å
O ×1 at 0.6441 0.6352 0.6446; neighbours 4 Zr at 2.11–2.73 Å
O ×1 at 0.7076 0.3184 0.5954; neighbours 4 Zr at 2.13–2.20 Å
O ×1 at 0.5136 0.9560 0.6458; neighbours 4 Zr at 2.13–2.21 Å
O ×1 at 0.8786 0.0491 0.2620; neighbours 3 Zr at 2.07–2.20 Å
O ×1 at 0.6057 0.7059 0.3172; neighbours 4 Zr at 2.16–2.27 Å
O ×1 at 0.6840 0.3769 0.2802; neighbours 4 Zr at 2.14–2.20 Å
O ×1 at 0.3161 0.5940 0.7148; neighbours 4 Zr at 2.13–2.21 Å
O ×1 at 0.3832 0.2709 0.6894; neighbours 4 Zr at 2.15–2.26 Å
O ×1 at 0.5169 0.0480 0.3209; neighbours 4 Zr at 2.15–2.24 Å
O ×1 at 0.2824 0.6959 0.3997; neighbours 4 Zr at 2.10–2.24 Å
O ×1 at 0.3500 0.3789 0.3617; neighbours 4 Zr at 2.17–2.25 Å
O ×1 at 0.3467 0.5023 0.0304; neighbours 4 Zr at 2.13–2.18 Å
O ×1 at 0.3941 0.1668 0.0269; neighbours 4 Zr at 2.15–2.27 Å
O ×1 at 0.0466 0.2546 0.8954; neighbours 3 Zr at 2.00–2.24 Å
O ×1 at 0.0387 0.2933 0.5530; neighbours 3 Zr at 2.06–2.16 Å
O ×1 at 0.1762 0.0298 0.3933; neighbours 4 Zr at 2.16–2.33 Å
Volume 231.0 Å³ per formula unit, formation energy -6556 kJ/mol

---

Zr2N2O
Space group P1 (No. 1), 40 atoms in the conventional cell
Cell: a = 8.491 Å, b = 8.528 Å, c = 8.827 Å, α = 61.34 °, β = 81.53 °, γ = 65.95 °
Zr ×1 at 0.2037 0.5758 0.2632; neighbours 4 N at 2.08–2.29 Å, 2 O at 2.21 Å
Zr ×1 at 0.4254 0.0457 0.5543; neighbours 2 O at 2.09–2.29 Å, 4 N at 2.10–2.28 Å
Zr ×1 at 0.7438 0.8418 0.3306; neighbours 5 N at 2.09–2.37 Å, 1 O at 2.28 Å
Zr ×1 at 0.4537 0.8466 0.0172; neighbours 5 N at 2.01–2.31 Å, 1 O at 2.55 Å
Zr ×1 at 0.6943 0.2578 0.2241; neighbours 3 N at 2.06–2.22 Å, 4 O at 2.09–2.95 Å
Zr ×1 at 0.1418 0.9086 0.4115; neighbours 4 N at 2.03–2.34 Å, 1 O at 2.10 Å
Zr ×1 at 0.8708 0.5745 0.1176; neighbours 5 N at 2.07–2.61 Å, 1 O at 2.18 Å
Zr ×1 at 0.9998 0.1268 0.9790; neighbours 3 O at 2.02–2.17 Å, 3 N at 2.08–2.46 Å
Zr ×1 at 0.8276 0.8893 0.6554; neighbours 5 N at 2.04–2.58 Å, 1 O at 2.23 Å
Zr ×1 at 0.3258 0.2570 0.0868; neighbours 4 N at 2.03–2.24 Å, 1 O at 2.08 Å
Zr ×1 at 0.5696 0.5073 0.4248; neighbours 2 N at 2.00–2.08 Å, 4 O at 2.09–2.41 Å
Zr ×1 at 0.9970 0.2854 0.5560; neighbours 4 O at 2.11–2.41 Å, 3 N at 2.15–2.34 Å
Zr ×1 at 0.6505 0.1450 0.8372; neighbours 3 O at 2.13–2.26 Å, 4 N at 2.23–2.37 Å
Zr ×1 at 0.2403 0.4447 0.6931; neighbours 4 N at 2.08–2.30 Å, 2 O at 2.14–2.24 Å
Zr ×1 at 0.1768 0.7922 0.8384; neighbours 7 N at 2.10–2.98 Å
Zr ×1 at 0.6211 0.5665 0.7975; neighbours 4 N at 2.08–2.17 Å, 1 O at 2.18 Å
N ×1 at 0.8000 0.4144 0.0088; neighbours 4 Zr at 2.06–2.46 Å
N ×1 at 0.4218 0.8045 0.8087; neighbours 4 Zr at 2.08–2.21 Å
N ×1 at 0.8815 0.9895 0.3803; neighbours 4 Zr at 2.05–2.24 Å
N ×1 at 0.7223 0.8323 0.9126; neighbours 4 Zr at 2.07–2.31 Å
N ×1 at 0.5997 0.7490 0.2443; neighbours 4 Zr at 2.00–2.61 Å
N ×1 at 0.3069 0.6274 0.4541; neighbours 4 Zr at 2.08–2.29 Å
N ×1 at 0.3895 0.1350 0.8995; neighbours 4 Zr at 2.01–2.29 Å
N ×1 at 0.0819 0.7079 0.6882; neighbours 4 Zr at 2.04–2.34 Å
N ×1 at 0.9536 0.5986 0.3367; neighbours 4 Zr at 2.08–2.34 Å
N ×1 at 0.9414 0.0470 0.7772; neighbours 5 Zr at 2.16–2.58 Å
N ×1 at 0.1875 0.8468 0.0622; neighbours 4 Zr at 2.08–2.26 Å
N ×1 at 0.1854 0.0371 0.5346; neighbours 4 Zr at 2.03–2.50 Å
N ×1 at 0.4989 0.1276 0.2887; neighbours 4 Zr at 2.03–2.37 Å
N ×1 at 0.1393 0.5238 0.0700; neighbours 4 Zr at 2.12–2.33 Å
N ×1 at 0.4434 0.4228 0.8554; neighbours 5 Zr at 2.17–2.98 Å
N ×1 at 0.6766 0.7902 0.5844; neighbours 4 Zr at 2.09–2.28 Å
O ×1 at 0.2489 0.3186 0.5194; neighbours 4 Zr at 2.09–2.24 Å
O ×1 at 0.4829 0.4981 0.2200; neighbours 4 Zr at 2.09–2.55 Å
O ×1 at 0.7683 0.0803 0.0685; neighbours 4 Zr at 2.13–2.35 Å
O ×1 at 0.0400 0.3353 0.7559; neighbours 3 Zr at 2.02–2.14 Å
O ×1 at 0.1533 0.1200 0.1599; neighbours 3 Zr at 2.08–2.17 Å
O ×1 at 0.8185 0.3509 0.3512; neighbours 4 Zr at 2.18–2.24 Å
O ×1 at 0.7121 0.4058 0.6496; neighbours 4 Zr at 2.09–2.41 Å
O ×1 at 0.6041 0.1723 0.5831; neighbours 5 Zr at 2.22–2.95 Å
Volume 63.9 Å³ per formula unit, formation energy -1049 kJ/mol

---

Zr2N2O
Space group P1 (No. 1), 40 atoms in the conventional cell
Cell: a = 8.740 Å, b = 8.748 Å, c = 8.750 Å, α = 109.70 °, β = 109.34 °, γ = 109.34 °
Zr ×1 at 0.9644 0.2096 0.2497; neighbours 3 O at 2.10–2.21 Å, 3 N at 2.13–2.17 Å
Zr ×1 at 0.9898 0.9963 0.4895; neighbours 4 N at 2.12–2.19 Å, 2 O at 2.22 Å
Zr ×1 at 0.7244 0.7579 0.9690; neighbours 4 N at 2.12–2.20 Å, 2 O at 2.18–2.27 Å
Zr ×1 at 0.7781 0.2406 0.5353; neighbours 4 N at 2.10–2.26 Å, 2 O at 2.20–2.25 Å
Zr ×1 at 0.2530 0.0312 0.2805; neighbours 4 N at 2.09–2.17 Å, 2 O at 2.30 Å
Zr ×1 at 0.2455 0.5287 0.7809; neighbours 3 N at 2.08–2.15 Å, 3 O at 2.13–2.26 Å
Zr ×1 at 0.0025 0.5020 0.0019; neighbours 4 N at 2.16–2.19 Å, 2 O at 2.16 Å
Zr ×1 at 0.4615 0.7133 0.2542; neighbours 5 N at 2.14–2.26 Å, 1 O at 2.20 Å
Zr ×1 at 0.5469 0.2891 0.7569; neighbours 4 N at 2.11–2.24 Å, 2 O at 2.20–2.22 Å
Zr ×1 at 0.4908 0.9967 0.9888; neighbours 4 N at 2.11–2.19 Å, 2 O at 2.24–2.28 Å
Zr ×1 at 0.5113 0.5063 0.5022; neighbours 4 N at 2.11–2.19 Å, 2 O at 2.24 Å
Zr ×1 at 0.7461 0.4697 0.2133; neighbours 4 N at 2.11–2.26 Å, 2 O at 2.19–2.29 Å
Zr ×1 at 0.7423 0.9603 0.7138; neighbours 5 N at 2.12–2.28 Å, 1 O at 2.22 Å
Zr ×1 at 0.2922 0.2546 0.0347; neighbours 4 N at 2.12–2.21 Å, 2 O at 2.19–2.23 Å
Zr ×1 at 0.2146 0.7529 0.4678; neighbours 2 O at 2.14–2.20 Å, 4 N at 2.16–2.20 Å
Zr ×1 at 0.0359 0.7873 0.7491; neighbours 4 N at 2.14–2.23 Å, 2 O at 2.16–2.19 Å
N ×1 at 0.0453 0.2748 0.5343; neighbours 4 Zr at 2.08–2.26 Å
N ×1 at 0.2238 0.4521 0.9832; neighbours 4 Zr at 2.13–2.26 Å
N ×1 at 0.5303 0.2590 0.4861; neighbours 4 Zr at 2.14–2.24 Å
N ×1 at 0.7394 0.0143 0.9708; neighbours 4 Zr at 2.13–2.20 Å
N ×1 at 0.7652 0.2308 0.7739; neighbours 4 Zr at 2.11–2.17 Å
N ×1 at 0.4852 0.2220 0.9500; neighbours 4 Zr at 2.12–2.26 Å
N ×1 at 0.7265 0.9648 0.4496; neighbours 4 Zr at 2.10–2.28 Å
N ×1 at 0.7736 0.7239 0.7395; neighbours 4 Zr at 2.12–2.25 Å
N ×1 at 0.2361 0.7715 0.2305; neighbours 4 Zr at 2.11–2.20 Å
N ×1 at 0.2589 0.9918 0.0332; neighbours 4 Zr at 2.09–2.21 Å
N ×1 at 0.7722 0.5451 0.0133; neighbours 4 Zr at 2.12–2.19 Å
N ×1 at 0.4659 0.7374 0.5137; neighbours 4 Zr at 2.12–2.19 Å
N ×1 at 0.2733 0.7578 0.7301; neighbours 4 Zr at 2.11–2.23 Å
N ×1 at 0.9712 0.9584 0.2301; neighbours 4 Zr at 2.12–2.17 Å
N ×1 at 0.5418 0.5061 0.2722; neighbours 4 Zr at 2.11–2.18 Å
N ×1 at 0.9577 0.7293 0.4666; neighbours 4 Zr at 2.14–2.19 Å
O ×1 at 0.4560 0.4918 0.7305; neighbours 4 Zr at 2.13–2.27 Å
O ×1 at 0.0322 0.0428 0.7697; neighbours 4 Zr at 2.19–2.22 Å
O ×1 at 0.7321 0.2438 0.2736; neighbours 4 Zr at 2.19–2.28 Å
O ×1 at 0.5128 0.7709 0.0446; neighbours 4 Zr at 2.18–2.26 Å
O ×1 at 0.2248 0.2789 0.2631; neighbours 4 Zr at 2.10–2.31 Å
O ×1 at 0.2736 0.0353 0.5505; neighbours 4 Zr at 2.14–2.30 Å
O ×1 at 0.9904 0.5369 0.7656; neighbours 4 Zr at 2.16–2.25 Å
O ×1 at 0.0125 0.4638 0.2376; neighbours 4 Zr at 2.17–2.29 Å
Volume 64.4 Å³ per formula unit, formation energy -1115 kJ/mol

---

Zr2N2O
Space group P2_1/m (No. 11), 10 atoms in the conventional cell
Cell: a = 4.311 Å, b = 3.438 Å, c = 8.630 Å, β = 100.62 °
Zr ×2 at 0.2896 0.2500 0.1067; neighbours 6 N at 2.10–2.45 Å
Zr ×2 at 0.1227 0.2500 0.6712; neighbours 3 O at 2.01–2.20 Å, 4 N at 2.18–2.60 Å
N ×2 at 0.3299 0.7500 0.2496; neighbours 4 Zr at 2.10–2.33 Å
N ×2 at 0.2147 0.7500 0.9013; neighbours 6 Zr at 2.15–2.60 Å
O ×2 at 0.8120 0.2500 0.4381; neighbours 3 Zr at 2.01–2.20 Å
Volume 62.9 Å³ per formula unit, formation energy -1071 kJ/mol

---

Zr2N2O
Space group P1 (No. 1), 40 atoms in the conventional cell
Cell: a = 8.330 Å, b = 8.407 Å, c = 8.952 Å, α = 62.02 °, β = 76.14 °, γ = 61.80 °
Zr ×1 at 0.5359 0.5296 0.9794; neighbours 2 O at 2.05–2.14 Å, 3 N at 2.16–2.32 Å
Zr ×1 at 0.5358 0.7687 0.4902; neighbours 4 N at 2.06–2.62 Å, 2 O at 2.20–2.54 Å
Zr ×1 at 0.2554 0.0099 0.7363; neighbours 4 N at 2.14–2.35 Å, 1 O at 2.20 Å
Zr ×1 at 0.2818 0.5140 0.7562; neighbours 4 O at 2.12–2.30 Å, 3 N at 2.15–2.29 Å
Zr ×1 at 0.9532 0.7012 0.0081; neighbours 5 N at 2.14–2.70 Å, 2 O at 2.19–2.29 Å
Zr ×1 at 0.2597 0.3122 0.2178; neighbours 7 N at 2.12–3.02 Å, 1 O at 2.29 Å
Zr ×1 at 0.7529 0.2379 0.7097; neighbours 4 N at 2.12–2.92 Å, 4 O at 2.13–2.33 Å
Zr ×1 at 0.7304 0.7937 0.7490; neighbours 4 N at 2.16–2.22 Å, 1 O at 2.25 Å
Zr ×1 at 0.0143 0.9524 0.4931; neighbours 4 O at 2.11–2.15 Å, 2 N at 2.14–2.30 Å
Zr ×1 at 0.0062 0.4950 0.5445; neighbours 6 N at 2.10–2.73 Å, 1 O at 2.22 Å
Zr ×1 at 0.2509 0.7055 0.2352; neighbours 5 N at 2.08–2.89 Å, 1 O at 2.15 Å
Zr ×1 at 0.4830 0.9610 0.0514; neighbours 2 O at 2.08–2.18 Å, 5 N at 2.13–2.55 Å
Zr ×1 at 0.0424 0.2519 0.9831; neighbours 2 O at 2.11–2.15 Å, 5 N at 2.15–2.32 Å
Zr ×1 at 0.7848 0.9861 0.2092; neighbours 2 O at 2.06–2.09 Å, 3 N at 2.09–2.16 Å
Zr ×1 at 0.6955 0.4949 0.2856; neighbours 1 O at 2.09 Å, 5 N at 2.14–2.28 Å
Zr ×1 at 0.5253 0.1721 0.4743; neighbours 6 N at 2.14–2.47 Å, 1 O at 2.22 Å
N ×1 at 0.6802 0.6832 0.0202; neighbours 5 Zr at 2.14–2.32 Å
N ×1 at 0.2489 0.9432 0.0060; neighbours 4 Zr at 2.08–2.28 Å
N ×1 at 0.9929 0.2307 0.7603; neighbours 4 Zr at 2.12–2.23 Å
N ×1 at 0.0005 0.5438 0.7901; neighbours 5 Zr at 2.15–2.70 Å
N ×1 at 0.5091 0.0542 0.2750; neighbours 5 Zr at 2.09–2.55 Å
N ×1 at 0.2328 0.2603 0.4860; neighbours 4 Zr at 2.17–2.21 Å
N ×1 at 0.4985 0.0719 0.7480; neighbours 1 N at 1.46 Å, 5 Zr at 2.18–2.92 Å
N ×1 at 0.2489 0.5905 0.9787; neighbours 5 Zr at 2.18–2.89 Å
N ×1 at 0.7619 0.5148 0.4947; neighbours 4 Zr at 2.06–2.24 Å
N ×1 at 0.9927 0.7016 0.2361; neighbours 5 Zr at 2.13–3.02 Å
N ×1 at 0.9833 0.3767 0.1795; neighbours 1 N at 1.46 Å, 4 Zr at 2.18–2.34 Å
N ×1 at 0.0811 0.1611 0.2644; neighbours 1 N at 1.46 Å, 3 Zr at 2.14–2.32 Å
N ×1 at 0.7827 0.8829 0.4802; neighbours 6 Zr at 2.16–2.73 Å
N ×1 at 0.4628 0.2807 0.6763; neighbours 1 N at 1.46 Å, 3 Zr at 2.15–2.34 Å
N ×1 at 0.4590 0.7477 0.2971; neighbours 4 Zr at 2.09–2.16 Å
N ×1 at 0.4703 0.4397 0.2468; neighbours 5 Zr at 2.09–2.56 Å
O ×1 at 0.2985 0.2574 0.9816; neighbours 4 Zr at 2.08–2.29 Å
O ×1 at 0.7719 0.2073 0.4773; neighbours 4 Zr at 2.09–2.22 Å
O ×1 at 0.5556 0.4768 0.7728; neighbours 4 Zr at 2.05–2.54 Å
O ×1 at 0.7800 0.2646 0.0714; neighbours 3 Zr at 2.06–2.14 Å
O ×1 at 0.9159 0.9219 0.7455; neighbours 4 Zr at 2.15–2.25 Å
O ×1 at 0.2648 0.8313 0.6146; neighbours 4 Zr at 2.15–2.30 Å
O ×1 at 0.1677 0.6646 0.4921; neighbours 4 Zr at 2.14–2.29 Å
O ×1 at 0.7325 0.0071 0.9824; neighbours 4 Zr at 2.09–2.33 Å
Volume 61.0 Å³ per formula unit, formation energy -973 kJ/mol

---

Zr2N2O
Space group C2 (No. 5), 40 atoms in the conventional cell
Cell: a = 9.581 Å, b = 5.456 Å, c = 10.270 Å, β = 108.69 °
Zr ×4 at 0.2995 0.8678 0.9117; neighbours 2 O at 2.09–2.25 Å, 4 N at 2.09–2.37 Å
Zr ×4 at 0.2079 0.8662 0.5868; neighbours 4 N at 2.04–2.22 Å, 2 O at 2.16–2.48 Å
Zr ×4 at 0.0604 0.8595 0.1618; neighbours 4 N at 2.04–2.30 Å, 2 O at 2.16–2.39 Å
Zr ×4 at 0.9429 0.3714 0.3376; neighbours 2 O at 2.08–2.31 Å, 4 N at 2.10–2.28 Å
N ×4 at 0.6507 0.2342 0.0051; neighbours 4 Zr at 2.09–2.30 Å
N ×4 at 0.2469 0.5834 0.7507; neighbours 4 Zr at 2.10–2.22 Å
N ×4 at 0.1471 0.2266 0.5022; neighbours 4 Zr at 2.04–2.28 Å
N ×4 at 0.8963 0.5264 0.7441; neighbours 4 Zr at 2.04–2.37 Å
O ×4 at 0.9020 0.0306 0.2426; neighbours 4 Zr at 2.08–2.48 Å
O ×2 at 0.5000 0.6881 0.0000; neighbours 4 Zr at 2.09–2.39 Å
O ×2 at 0.0000 0.6798 0.5000; neighbours 4 Zr at 2.16–2.31 Å
Volume 63.6 Å³ per formula unit, formation energy -1076 kJ/mol